# Pr2Fe14B polymorphs (calculated, ±11 kJ/mol)

A) P2_1/c, 232.1 Å³ per formula unit, relative energy 315.9 kJ/mol
   Pr: 16 to 18 Fe at 2.42–4.24 Å, 1 B at 2.91–2.97 Å, 3 Pr at 3.43–4.79 Å
   Fe: 6 to 12 Fe at 2.27–3.27 Å, 2 to 4 Pr at 2.42–4.24 Å, 0 to 2 B at 2.15–2.36 Å
   B: 1 B at 1.73 Å, 6 Fe at 2.15–2.36 Å, 2 Pr at 2.91–2.97 Å

B) P4_2/mnm, 232.4 Å³ per formula unit, relative energy 0.0 kJ/mol
   Pr: 16 Fe at 3.05–3.37 Å, 1 to 2 B at 2.89–3.23 Å, 2 to 3 Pr at 3.52–3.77 Å
   Fe: 8 to 12 Fe at 2.38–3.11 Å, 2 to 4 Pr at 3.05–3.37 Å, 0 to 2 B at 2.08–2.10 Å
   B: 6 Fe at 2.08–2.10 Å, 3 Pr at 2.89–3.23 Å

---

# Pr2Mo3O12 polymorphs (±3 kcal/mol)

a) Pba2, 299.8 Å³ per formula unit, relative energy 11.3 kcal/mol; a = 10.462 Å, b = 10.536 Å, c = 10.880 Å
   Pr: 7 O at 2.33–2.50 Å
   Mo: 4 O at 1.75–1.80 Å
   O: 1 Mo at 1.75–1.80 Å, 1 to 2 Pr at 2.33–2.50 Å

b) C2/c, 245.9 Å³ per formula unit, relative energy 0.0 kcal/mol; a = 16.773 Å, b = 11.700 Å, c = 15.855 Å, β = 108.5 °
   Pr: 8 O at 2.39–2.52 Å
   Mo: 4 to 5 O at 1.73–2.74 Å
   O: 1 to 2 Mo at 1.73–2.74 Å, 1 to 2 Pr at 2.39–2.52 Å

c) C2/c, 243.6 Å³ per formula unit, relative energy 0.2 kcal/mol; a = 7.482 Å, b = 11.635 Å, c = 11.796 Å, β = 108.4 °
   Pr: 8 O at 2.42–2.52 Å
   Mo: 4 O at 1.74–1.83 Å
   O: 1 Mo at 1.74–1.83 Å, 1 to 2 Pr at 2.42–2.52 Å

d) P-42_1m, 306.6 Å³ per formula unit, relative energy 12.2 kcal/mol; a = 7.530 Å, c = 10.815 Å
   Pr: 7 O at 2.34–2.48 Å
   Mo: 4 O at 1.75–1.80 Å
   O: 1 Mo at 1.75–1.80 Å, 1 to 2 Pr at 2.34–2.48 Å

---

# Pr2Ni7 polymorphs (±6 kJ/mol)

1) P6_3/mmc, 130.9 Å³ per formula unit, energy above the lowest 0.1 kJ/mol; a = 4.983 Å, c = 24.339 Å
   Pr (0.333, 0.667, 0.470): 12 Ni at 2.85–3.18 Å, 10 Pr at 3.22–4.98 Å
   Pr (0.333, 0.667, 0.326): 18 Ni at 2.88–3.28 Å, 8 Pr at 3.51–4.98 Å
   Ni (0.000, 0.000, 0.500): 6 Ni at 2.55 Å, 6 Pr at 2.97 Å
   Ni (0.833, 0.167, 0.250): 8 Ni at 2.46–2.50 Å, 4 Pr at 3.10 Å
   Ni (0.834, 0.166, 0.413): 7 Ni at 2.44–2.55 Å, 5 Pr at 2.85–3.28 Å
   Ni (0.000, 0.000, 0.332): 9 Ni at 2.45–2.88 Å, 3 Pr at 2.88 Å
   Ni (0.333, 0.667, 0.668): 9 Ni at 2.44–2.88 Å, 3 Pr at 2.88 Å

2) R-3m, 130.9 Å³ per formula unit, energy above the lowest 0.0 kJ/mol; a = 4.983 Å, c = 36.519 Å
   Pr (0.667, 0.333, 0.283): 18 Ni at 2.88–3.28 Å, 8 Pr at 3.51–4.98 Å
   Pr (0.667, 0.333, 0.186): 12 Ni at 2.85–3.18 Å, 10 Pr at 3.22–4.98 Å
   Ni (0.333, 0.667, 0.167): 6 Ni at 2.55 Å, 6 Pr at 2.97 Å
   Ni (0.667, 0.333, 0.055): 9 Ni at 2.44–2.88 Å, 3 Pr at 2.88 Å
   Ni (0.333, 0.667, 0.279): 9 Ni at 2.45–2.88 Å, 3 Pr at 2.88 Å
   Ni (0.167, 0.333, 0.333): 8 Ni at 2.45–2.49 Å, 4 Pr at 3.10 Å
   Ni (0.666, 0.833, 0.224): 7 Ni at 2.44–2.55 Å, 5 Pr at 2.85–3.28 Å

---

# Pr2PdSb3 polymorphs (±4 kJ/mol)

A) P1, 169.5 Å³ per formula unit, energy above the lowest 0.0 kJ/mol; a = 4.267 Å, b = 4.331 Å, c = 9.386 Å, α = 89.8 °, β = 77.7 °, γ = 90.0 °
   Pr (0.121, 0.582, 0.219): 6 Sb at 3.18–3.21 Å, 2 Pd at 3.35–3.37 Å, 6 Pr at 4.27–4.66 Å
   Pr (0.880, 0.585, 0.782): 8 Sb at 3.18–4.25 Å, 2 Pd at 3.36–3.38 Å, 6 Pr at 4.27–4.66 Å
   Sb (0.427, 0.086, 0.673): 2 Pd at 2.63–2.68 Å, 2 Sb at 3.14–3.17 Å, 4 Pr at 3.19–3.21 Å
   Sb (0.574, 0.081, 0.327): 2 Pd at 2.63–2.69 Å, 2 Sb at 3.16–3.17 Å, 4 Pr at 3.18–3.21 Å
   Sb (0.496, 0.083, 1.000): 2 Sb at 3.14 Å, 6 Pr at 3.18–4.25 Å
   Pd (0.001, 0.083, 0.500): 4 Sb at 2.63–2.69 Å, 4 Pr at 3.35–3.38 Å
B) P4/mmm, 162.2 Å³ per formula unit, energy above the lowest 261.8 kJ/mol; a = 3.340 Å, c = 14.532 Å
   Pr (0.500, 0.500, 0.134): 4 Pd at 3.06 Å, 4 Sb at 3.28 Å, 9 Pr at 3.34–4.72 Å
   Sb (0.000, 0.000, 0.500): 2 Sb at 3.03 Å
   Sb (0.000, 0.000, 0.709): 1 Sb at 3.03 Å, 4 Pr at 3.28 Å
   Pd (0.000, 0.000, 0.000): 8 Pr at 3.06 Å, 4 Pd at 3.34 Å

---

# Pr2S3 polymorphs (±7 meV/atom)

1) Pnma, 115.9 Å³ per formula unit, relative energy 0 meV/atom; a = 7.419 Å, b = 4.034 Å, c = 15.485 Å
   Pr (0.765, 0.750, 0.044): 7 S at 2.82–2.98 Å
   Pr (0.642, 0.750, 0.796): 8 S at 2.81–3.09 Å
   S (0.647, 0.750, 0.220): 5 Pr at 2.81–2.95 Å
   S (0.873, 0.750, 0.433): 5 Pr at 2.84–2.93 Å
   S (0.992, 0.250, 0.110): 5 Pr at 2.82–3.09 Å

2) I-42d, 115.5 Å³ per formula unit, relative energy 21 meV/atom; a = 8.518 Å, c = 25.475 Å
   Pr (0.250, 0.120, 0.375): 8 S at 2.85–3.08 Å
   Pr (0.863, 0.259, 0.961): 8 S at 2.81–3.19 Å
   Pr (0.000, 0.500, 0.415): 8 S at 2.83–3.03 Å
   S (0.927, 0.181, 0.395): 5 Pr at 2.81–3.03 Å
   S (0.324, 0.429, 0.433): 6 Pr at 2.84–3.19 Å
   S (0.420, 0.670, 0.234): 5 Pr at 2.82–3.03 Å

---

# Pr2Si2O7 polymorphs (±1.7 kcal/mol)

1) P2_1/c, 150.2 Å³ per formula unit, energy above the lowest 2.9 kcal/mol
   Pr: 8 O at 2.26–2.83 Å
   Si: 4 O at 1.60–1.65 Å
   O: 1 to 2 Si at 1.60–1.65 Å, 0 to 3 Pr at 2.26–2.83 Å

2) P4_1, 138.2 Å³ per formula unit, energy above the lowest 0.0 kcal/mol
   Pr: 8 to 9 O at 2.34–3.33 Å
   Si: 4 O at 1.59–1.66 Å
   O: 1 to 2 Si at 1.59–1.66 Å, 1 to 3 Pr at 2.34–3.33 Å